# Relaxed crystal structure (computed, machine-learned potential, ±0.7 kcal/mol per atom)

### BaTe3O7
Space group P2_1/c (No. 14), 44 atoms in the conventional cell
Cell: a = 10.222 Å, b = 5.215 Å, c = 15.602 Å, β = 121.59 °
Ba ×4 at 0.5814 0.7409 0.3956
Te ×4 at 0.2628 0.2249 0.2915
Te ×4 at 0.1876 0.7370 0.3934
Te ×4 at 0.9252 0.2984 0.4082
O ×4 at 0.4363 0.2782 0.2877
O ×4 at 0.3410 0.0244 0.4118
O ×4 at 0.2397 0.8616 0.2321
O ×4 at 0.3425 0.5188 0.4040
O ×4 at 0.2567 0.7691 0.5281
O ×4 at 0.0847 0.3715 0.3828
O ×4 at 0.8958 0.6442 0.4320
Volume 177.1 Å³ per formula unit, formation energy -415 kcal/mol


# Relaxed crystal structure (±0.03 eV per atom)

BaTi8O16
Space group C2/c (No. 15), 100 atoms in the conventional cell
Cell: a = 19.656 Å, b = 5.892 Å, c = 14.057 Å, β = 132.59 °
Ba ×4; neighbours 12 O at 2.88–3.63 Å
Ti ×8; neighbours 6 O at 1.95–2.04 Å, 1 Ti at 2.84 Å
Ti ×8; neighbours 6 O at 1.95–2.01 Å, 1 Ti at 2.84 Å
Ti ×8; neighbours 6 O at 1.84–2.08 Å
Ti ×8; neighbours 6 O at 1.88–2.05 Å
O ×8; neighbours 3 Ti at 1.95–2.04 Å, 1 Ba at 2.92 Å
O ×8; neighbours 3 Ti at 1.97–2.02 Å, 1 Ba at 2.88 Å
O ×8; neighbours 3 Ti at 1.84–2.02 Å
O ×8; neighbours 3 Ti at 1.92–2.00 Å, 1 Ba at 3.09 Å
O ×8; neighbours 3 Ti at 1.88–2.00 Å
O ×8; neighbours 3 Ti at 1.89–2.02 Å, 1 Ba at 3.63 Å
O ×8; neighbours 3 Ti at 1.90–2.08 Å, 1 Ba at 2.99 Å
O ×8; neighbours 3 Ti at 1.94–2.05 Å, 1 Ba at 2.95 Å
Volume 299.6 Å³ per formula unit, formation energy -82.37 eV per formula unit